# Relaxed crystal structures (computed, ±0.03 eV/atom)

Li2CuF5
Space group Pnma (No. 62), 32 atoms in the conventional cell
Cell: a = 7.046 Å, b = 5.205 Å, c = 9.348 Å
Li ×4 at 0.0621 0.7500 0.7224; neighbours 4 F at 1.89–2.22 Å
Li ×4 at 0.0853 0.7500 0.4253; neighbours 5 F at 1.81–2.05 Å
Cu ×4 at 0.1811 0.7500 0.0464; neighbours 6 F at 1.82–1.89 Å
F ×4 at 0.0000 0.0000 0.0000; neighbours 2 Cu at 1.87 Å
F ×4 at 0.1000 0.7500 0.2316; neighbours 1 Li at 1.81 Å, 1 Cu at 1.82 Å
F ×8 at 0.1389 0.5013 0.5836; neighbours 1 Cu at 1.85 Å, 3 Li at 1.91–2.05 Å
F ×4 at 0.2353 0.2500 0.3545; neighbours 2 Li at 1.89–2.22 Å, 1 Cu at 1.89 Å
Volume 85.7 Å³ per formula unit, formation energy -2.266 eV/atom

---

Li2Cu2F7
Space group C2/m (No. 12), 44 atoms in the conventional cell
Cell: a = 11.828 Å, b = 6.944 Å, c = 7.056 Å, β = 124.13 °
Li ×4 at 0.7500 0.2500 0.5000; neighbours 4 F at 2.18–2.28 Å
Li ×2 at 0.5000 0.5000 0.0000; neighbours 4 F at 2.20–2.35 Å
Li ×2 at 0.5000 0.5000 0.5000; neighbours 2 F at 1.99 Å
Cu ×2 at 0.0000 0.5000 0.0000; neighbours 6 F at 1.90–2.18 Å
Cu ×4 at 0.7500 0.2500 0.0000; neighbours 6 F at 1.88 Å
Cu ×2 at 0.0000 0.5000 0.5000; neighbours 6 F at 1.85–1.89 Å
F ×8 at 0.8691 0.3004 0.9093; neighbours 2 Cu at 1.88–1.90 Å
F ×8 at 0.8857 0.2976 0.3112; neighbours 2 Cu at 1.88 Å
F ×4 at 0.0994 0.5000 0.3705; neighbours 2 Cu at 1.85–2.18 Å, 2 Li at 2.28 Å
F ×4 at 0.6779 0.5000 0.9439; neighbours 2 Cu at 1.88 Å, 1 Li at 2.35 Å
F ×4 at 0.3848 0.5000 0.6235; neighbours 4 Li at 1.99–2.20 Å
Volume 119.9 Å³ per formula unit, formation energy -2.116 eV/atom

---

Li4CuF5
Space group I4/m (No. 87), 20 atoms in the conventional cell
Cell: a = 6.590 Å, c = 4.042 Å
Li ×8 at 0.3079 0.1064 0.5000; neighbours 6 F at 1.93–2.15 Å
Cu ×2 at 0.0000 0.0000 0.0000; neighbours 6 F at 2.02–2.26 Å
F ×8 at 0.3819 0.8228 0.5000; neighbours 5 Li at 1.93–2.10 Å, 1 Cu at 2.26 Å
F ×2 at 0.0000 0.0000 0.5000; neighbours 2 Cu at 2.02 Å, 4 Li at 2.15 Å
Volume 87.8 Å³ per formula unit, formation energy -2.744 eV/atom
Same arrangement of atoms: CdMn4S5, NaLi4Cl5, SrEu4O5, MnFe4O5

---

Li4CuF7
Space group P-1 (No. 2), 24 atoms in the conventional cell
Cell: a = 5.080 Å, b = 6.453 Å, c = 8.271 Å, α = 73.10 °, β = 74.30 °, γ = 82.91 °
Li ×2 at 0.1700 0.2540 0.0767; neighbours 4 F at 1.82–1.88 Å
Li ×2 at 0.6275 0.0334 0.2349; neighbours 4 F at 1.76–1.92 Å
Li ×2 at 0.6812 0.4689 0.3268; neighbours 6 F at 1.79–2.22 Å
Li ×2 at 0.1922 0.2949 0.4513; neighbours 5 F at 1.78–2.35 Å
Cu ×2 at 0.2053 0.7103 0.1984; neighbours 6 F at 1.85–1.92 Å
F ×2 at 0.1430 0.8013 0.9769; neighbours 1 Cu at 1.86 Å, 2 Li at 1.86–1.92 Å
F ×2 at 0.5668 0.6259 0.1158; neighbours 2 Li at 1.82–1.95 Å, 1 Cu at 1.85 Å
F ×2 at 0.0769 0.4304 0.2314; neighbours 3 Li at 1.88–1.99 Å, 1 Cu at 1.92 Å
F ×2 at 0.5368 0.2133 0.3670; neighbours 3 Li at 1.76–1.79 Å
F ×2 at 0.3058 0.9835 0.1853; neighbours 2 Li at 1.86 Å, 1 Cu at 1.86 Å
F ×2 at 0.8415 0.7811 0.3047; neighbours 3 Li at 1.88–2.21 Å, 1 Cu at 1.88 Å
F ×2 at 0.2590 0.5958 0.4260; neighbours 1 Cu at 1.89 Å, 4 Li at 1.95–2.35 Å
Volume 124.7 Å³ per formula unit, formation energy -2.597 eV/atom